Mixtures of solids and their lowest-energy products at 0 K (calculated)

MnO2 + UO3: no products of lower energy found
BeO + W: no products of lower energy found
TlI + SmI3: no products of lower energy found
HfBr4 + Tc: no products of lower energy found
2 FeF2 + HgF2 → Hg + 2 FeF3   -1.23 ± 0.18 eV
MoO2 + 2 Eu → Mo + 2 EuO   -6.26 ± 0.1 eV

* * *

Reactions of solids, 0 K

MnO2 + WO2 → MnWO4   -2.11 ± 0.1 eV
2 MoO3 + ThO2 → ThMo2O8   -0.20 ± 0.18 eV
ZnBr2 + 2 KBr → K2ZnBr4   -0.19 ± 0.05 eV
3 SiS2 + 5 Ag2S → Ag10Si3S11   -1.19 ± 0.5 eV

* * *

Average Li voltages between lowest structures, 0 K (±0.13 V)

composition without Li	step	Li per unit of it	voltage against Li metal (V)
MnHP2O7	MnHP2O7 to LiMnHP2O7	0 to 1	3.82
MnHP2O8	Li2MnHP2O8 to Li3MnHP2O8	2 to 3	3.50
MnH2PO5	MnH2PO5 to LiMnH2PO5	0 to 1	3.50
MnO2	MnO2 to LiMn2O4	0 to 0.5	3.65
MnO2	LiMn2O4 to LiMnO2	0.5 to 1	2.94
MnO2	LiMnO2 to Li2MnO2	1 to 2	1.49

* * *

Crystal structures of Mn15O32 (±7 meV/atom)

a) C2, 510.8 Å³ per formula unit, relative energy 0 meV/atom; a = 9.788 Å, b = 5.670 Å, c = 18.714 Å, β = 100.4 °
   Mn: 6 O at 1.69–2.06 Å, 0 to 2 Mn at 2.73–2.82 Å
   O: 2 to 3 Mn at 1.69–2.06 Å
b) C2, 509.0 Å³ per formula unit, relative energy 2 meV/atom; a = 11.292 Å, b = 11.305 Å, c = 9.768 Å, β = 125.3 °
   Mn: 6 O at 1.73–2.00 Å, 0 to 2 Mn at 2.73–2.82 Å
   O: 2 to 3 Mn at 1.73–2.00 Å

* * *

Numbers of O neighbours of Mn, 18490 sites with O alone

neighbours  share
4           11%
5           15%
6           73%
other       1%

* * *

Mixtures of solids and their lowest-energy products at 0 K

MnO2 + Ta2O5: no products of lower energy found

AcI3 + CrI3: no products of lower energy found

2 SbF5 + 4 GeF2 ⟶ Ge3F8 + GeF4 + 2 SbF3
Formation energies (kcal/mol): SbF5 -322.0; GeF2 -149.7; Ge3F8 -605.4; GeF4 -295.5; SbF3 -223.1.
ΔE = 1×(-605.4) + 1×(-295.5) + 2×(-223.1) − 2×(-322.0) − 4×(-149.7) ≈ -104 ± 4 kcal/mol

3 PuS2 + 4 Tm ⟶ Pu + 2 PuS + 4 TmS
Formation energies (kcal/mol): PuS2 -124.7; Tm 0.0; Pu 0.0; PuS -98.9; TmS -103.6.
ΔE = 1×(0.0) + 2×(-98.9) + 4×(-103.6) − 3×(-124.7) − 4×(0.0) ≈ -238 ± 30 kcal/mol

KCl + Fe: no products of lower energy found

3 ZnO + 2 Ho ⟶ 3 Zn + Ho2O3
Formation energies (kcal/mol): ZnO -84; Ho 0; Zn 0; Ho2O3 -451.
ΔE = 3×(0) + 1×(-451) − 3×(-84) − 2×(0) = -199 ± 4 kcal/mol

DyI3 + RhI3: no products of lower energy found

Cr2O3 + Re: no products of lower energy found

GeI2 + YI3: no products of lower energy found

3 P2Se5 + Rb2Se ⟶ 4 PSe + 2 RbPSe6
Formation energies (kcal/mol): P2Se5 -6.2; Rb2Se -86.4; PSe -4.1; RbPSe6 -75.0.
ΔE = 4×(-4.1) + 2×(-75.0) − 3×(-6.2) − 1×(-86.4) ≈ -61 ± 17 kcal/mol